# Crystal structures of AuC2N3 (calculated, from a machine-learned potential, ±4 kJ/mol)

a) P3_121, 81.6 Å³ per formula unit, energy above the lowest 0.0 kJ/mol
   Au: 2 N at 1.97 Å
   C: 2 N at 1.16–1.29 Å
   N: 2 C at 1.29 Å
   N: 1 C at 1.16 Å, 1 Au at 1.97 Å

b) P2/c, 93.8 Å³ per formula unit, energy above the lowest 39.7 kJ/mol
   Au: 2 N at 1.98 Å
   C: 2 N at 1.16–1.29 Å
   C: 2 N at 1.17–1.29 Å
   N: 1 C at 1.16 Å, 1 Au at 1.98 Å
   N: 1 C at 1.17 Å, 1 Au at 1.99 Å
   N: 2 C at 1.29 Å


# Crystal structures of AuC4N4O2 (±7 meV/atom)

a) P2_1/c, 178.5 Å³ per formula unit, energy above the lowest 425 meV/atom
   Au: 4 C at 1.99 Å
   C: 1 N at 1.16 Å, 1 Au at 1.99 Å
   C: 1 N at 1.16 Å, 1 Au at 1.99 Å
   N: 1 C at 1.16 Å
   N: 1 C at 1.16 Å
b) P2_1/c, 184.9 Å³ per formula unit, energy above the lowest 0 meV/atom
   Au: 4 C at 1.99 Å
   C: 1 N at 1.16 Å, 1 Au at 1.99 Å
   C: 1 N at 1.16 Å, 1 Au at 1.99 Å
   N: 1 C at 1.16 Å
   N: 1 C at 1.16 Å
   O: 1 O at 1.13 Å


# Crystal structures of AuCd

1) P-6m2, 36.0 Å³ per formula unit, energy above the lowest 74 meV/atom
   Cd: 6 Au at 2.89 Å, 6 Cd at 3.00 Å
   Au: 6 Cd at 2.89 Å, 6 Au at 3.00 Å
2) Pmma, 35.9 Å³ per formula unit, energy above the lowest 0 meV/atom
   Cd: 8 Au at 2.88–2.92 Å, 4 Cd at 3.05–3.07 Å
   Au: 8 Cd at 2.88–2.92 Å, 4 Au at 3.04 Å
3) P31m, 36.0 Å³ per formula unit, energy above the lowest 2 meV/atom
   Cd: 8 Au at 2.86–2.95 Å, 5 Cd at 3.12–3.21 Å
   Cd: 8 Au at 2.81–2.95 Å, 4 Cd at 2.99–3.21 Å
   Cd: 8 Au at 2.82–2.92 Å, 3 Cd at 3.12 Å
   Cd: 8 Au at 2.83–2.93 Å, 3 Cd at 2.99 Å
   Au: 8 Cd at 2.86–2.95 Å, 5 Au at 3.08–3.21 Å
   Au: 8 Cd at 2.82–2.95 Å, 4 Au at 2.96–3.21 Å
   Au: 8 Cd at 2.81–2.92 Å, 3 Au at 3.08 Å
   Au: 8 Cd at 2.83–2.93 Å, 3 Au at 2.96 Å


# Crystal structures of AuCd3 (±3 kJ/mol)

a) P6_3cm, 80.1 Å³ per formula unit, energy above the lowest 0.0 kJ/mol; a = 8.099 Å, c = 8.457 Å
   Cd (0.634, 0.000, 0.921): 4 Au at 2.80–3.17 Å, 9 Cd at 2.95–3.50 Å
   Cd (0.000, 0.000, 0.331): 3 Au at 2.75 Å, 9 Cd at 3.06–3.20 Å
   Cd (0.333, 0.667, 0.201): 3 Au at 2.75 Å, 9 Cd at 3.04–3.50 Å
   Cd (0.296, 0.000, 0.079): 4 Au at 2.79–3.36 Å, 8 Cd at 2.95–3.20 Å
   Au (0.671, 0.000, 0.251): 11 Cd at 2.75–3.36 Å

b) P-3m1, 77.3 Å³ per formula unit, energy above the lowest 34.7 kJ/mol; a = 3.082 Å, c = 9.399 Å
   Cd (0.667, 0.333, 0.262): 3 Au at 2.86 Å, 9 Cd at 3.04–3.08 Å
   Cd (0.000, 0.000, 0.000): 12 Cd at 3.04–3.08 Å
   Au (0.000, 0.000, 0.500): 6 Cd at 2.86 Å, 6 Au at 3.08 Å


# Crystal structures of AuCl (±7 meV/atom)

A) P1, 44.4 Å³ per formula unit, energy above the lowest 250 meV/atom; a = 3.393 Å, b = 3.443 Å, c = 4.439 Å, α = 99.0 °, β = 90.3 °, γ = 119.5 °
   Au (0.222, 0.039, 0.156): 2 Cl at 2.31 Å
   Cl (0.398, 0.021, 0.654): 2 Au at 2.31 Å

B) I4_1/amd, 48.3 Å³ per formula unit, energy above the lowest 0 meV/atom; a = 6.711 Å, c = 8.573 Å; origin choice 2
   Au (0.750, 0.250, 0.750): 2 Cl at 2.30 Å
   Cl (0.500, 0.750, 0.067): 2 Au at 2.30 Å

C) P4_2/ncm, 48.7 Å³ per formula unit, energy above the lowest 10 meV/atom; a = 4.281 Å, c = 10.636 Å; origin choice 2
   Au (0.500, 0.500, 0.500): 2 Cl at 2.31 Å
   Cl (0.750, 0.750, 0.664): 2 Au at 2.31 Å

D) P2_1, 44.6 Å³ per formula unit, energy above the lowest 175 meV/atom; a = 4.481 Å, b = 3.471 Å, c = 5.895 Å, β = 103.5 °
   Au (0.154, 0.757, 0.183): 2 Cl at 2.33 Å
   Cl (0.311, 0.243, 0.701): 2 Au at 2.33 Å


# Crystal structures of AuClO2 (±0.6 kcal/mol)

a) P1, 82.5 Å³ per formula unit, energy above the lowest 2.4 kcal/mol; a = 3.474 Å, b = 3.602 Å, c = 14.408 Å, α = 84.1 °, β = 83.2 °, γ = 67.5 °
   Au (0.687, 0.070, 0.062): 2 Cl at 2.40 Å, 2 Au at 2.55 Å
   Au (0.306, 0.922, 0.938): 2 Cl at 2.40 Å, 2 Au at 2.55 Å
   Cl (0.091, 0.175, 0.173): 2 Au at 2.40 Å
   Cl (0.902, 0.816, 0.827): 2 Au at 2.40 Å
   O (0.536, 0.586, 0.364): 1 O at 1.21 Å
   O (0.721, 0.200, 0.581): 1 O at 1.21 Å
   O (0.469, 0.421, 0.635): 1 O at 1.21 Å
   O (0.290, 0.810, 0.420): 1 O at 1.21 Å

b) P-1, 86.4 Å³ per formula unit, energy above the lowest 0.0 kcal/mol; a = 4.220 Å, b = 4.237 Å, c = 9.781 Å, α = 89.8 °, β = 81.4 °, γ = 89.3 °
   Au (0.500, 0.000, 0.500): 2 Cl at 2.32 Å
   Au (0.000, 0.500, 0.500): 2 Cl at 2.32 Å
   Cl (0.313, 0.250, 0.316): 2 Au at 2.32 Å
   O (0.305, 0.251, 0.936): 1 O at 1.21 Å
   O (0.090, 0.248, 0.867): 1 O at 1.21 Å

c) C222_1, 68.6 Å³ per formula unit, energy above the lowest 15.0 kcal/mol; a = 7.118 Å, b = 10.276 Å, c = 3.751 Å
   Au (0.767, 0.000, 0.500): 2 O at 2.02 Å, 2 Cl at 2.38 Å
   Cl (0.000, 0.862, 0.750): 2 Au at 2.38 Å
   O (0.909, 0.612, 0.291): 1 O at 1.33 Å, 1 Au at 2.02 Å